Crystal structure (calculated, ±1.2 kcal/mol per atom)

Mg3Si4
Space group P1 (No. 1), 14 atoms in the conventional cell
Cell: a = 5.080 Å, b = 7.343 Å, c = 7.807 Å, α = 73.68 °, β = 72.02 °, γ = 83.81 °
Mg ×1 at 0.6989 0.9737 0.5893
Mg ×1 at 0.3437 0.7169 0.5063
Mg ×1 at 0.5563 0.6866 0.1199
Mg ×1 at 0.8005 0.2769 0.0780
Mg ×1 at 0.9084 0.3816 0.6022
Mg ×1 at 0.0919 0.9405 0.8634
Si ×1 at 0.0931 0.5660 0.0592
Si ×1 at 0.1745 0.0122 0.2141
Si ×1 at 0.3330 0.3449 0.7638
Si ×1 at 0.5163 0.6134 0.8106
Si ×1 at 0.9591 0.7092 0.3145
Si ×1 at 0.4941 0.3576 0.4253
Si ×1 at 0.2287 0.0934 0.4744
Si ×1 at 0.5481 0.0737 0.9323
Volume 132.9 Å³ per formula unit, formation energy 20 kcal/mol